# Crystal structure (computed, ±0.05 eV per atom)

### KMg14W
Space group P-6m2 (No. 187), 16 atoms in the conventional cell
Cell: a = 6.420 Å, c = 10.334 Å
K ×1 at 0.6667 0.3333 0.0000
Mg ×3 at 0.6781 0.8391 0.0000
Mg ×3 at 0.6581 0.8290 0.5000
Mg ×6 at 0.8300 0.1700 0.2748
Mg ×2 at 0.3333 0.6667 0.2375
W ×1 at 0.6667 0.3333 0.5000
Volume 368.9 Å³ per formula unit, formation energy 4.24 eV per formula unit
Same arrangement of atoms: Mg14HfZn, LiMg14Ti, Mg14MoMn, Mg14SiSb